# Crystal structures (calculated, from a machine-learned potential, ±0.05 eV per atom)

Be2CrIr
Space group C2/m (No. 12), 8 atoms in the conventional cell
Cell: a = 7.890 Å, b = 2.860 Å, c = 4.356 Å, β = 110.35 °
Be ×4 at 0.2420 0.0000 0.2019; neighbours 3 Ir at 2.30–2.48 Å, 2 Be at 2.30 Å, 3 Cr at 2.46–2.66 Å
Cr ×2 at 0.0000 0.0000 0.5000; neighbours 6 Be at 2.46–2.66 Å, 4 Ir at 2.61 Å, 2 Cr at 2.86 Å
Ir ×2 at 0.5000 0.0000 0.0000; neighbours 6 Be at 2.30–2.48 Å, 4 Cr at 2.61 Å, 2 Ir at 2.86 Å
Volume 46.1 Å³ per formula unit, formation energy -0.31 eV per formula unit

CdN4Br6
Space group R-3c (No. 167), 66 atoms in the conventional cell
Cell: a = 16.974 Å, c = 7.818 Å
Cd ×6 at 0.0000 0.0000 0.5000; neighbours 2 N at 1.95 Å
Br ×36 at 0.1612 0.7415 0.1917; neighbours 1 N at 1.86 Å
N ×6 at 0.3333 0.6667 0.9167; neighbours 2 Cd at 1.95 Å
N ×18 at 0.6114 0.6114 0.2500; neighbours 2 Br at 1.86 Å
Volume 325.1 Å³ per formula unit, formation energy 13.56 eV per formula unit
Same arrangement of atoms: CdN4Cl6

KFeSn3O8
Space group Cm (No. 8), 26 atoms in the conventional cell
Cell: a = 14.514 Å, b = 3.145 Å, c = 10.329 Å, β = 134.35 °
K ×2 at 0.0042 0.5000 0.9922; neighbours 10 O at 2.91–3.46 Å
Fe ×2 at 0.1493 0.5000 0.8155; neighbours 6 O at 1.97–2.10 Å
Sn ×2 at 0.8439 0.5000 0.1701; neighbours 6 O at 2.02–2.07 Å
Sn ×2 at 0.8394 0.0000 0.4905; neighbours 6 O at 2.01–2.11 Å
Sn ×2 at 0.1635 0.0000 0.5211; neighbours 6 O at 1.97–2.11 Å
O ×2 at 0.8486 0.0000 0.0456; neighbours 2 Sn at 2.06 Å, 1 Fe at 2.10 Å, 2 K at 3.10 Å
O ×2 at 0.1512 0.0000 0.9504; neighbours 1 Sn at 2.02 Å, 2 Fe at 2.09 Å, 2 K at 2.91 Å
O ×2 at 0.2984 0.5000 0.6482; neighbours 3 Sn at 2.09–2.11 Å, 2 K at 3.03 Å
O ×2 at 0.7036 0.5000 0.3608; neighbours 3 Sn at 2.10 Å, 2 K at 3.15 Å
O ×2 at 0.9599 0.5000 0.6273; neighbours 1 Fe at 1.97 Å, 2 Sn at 2.02 Å, 1 K at 3.35 Å
O ×2 at 0.0401 0.5000 0.3756; neighbours 3 Sn at 2.04 Å
O ×2 at 0.8365 0.0000 0.2931; neighbours 3 Sn at 2.01–2.07 Å, 1 K at 3.46 Å
O ×2 at 0.1616 0.0000 0.7096; neighbours 1 Sn at 1.97 Å, 2 Fe at 1.99 Å
Volume 168.5 Å³ per formula unit, formation energy -25.12 eV per formula unit

LiLuPt2
Space group Fm-3m (No. 225), 16 atoms in the conventional cell
Cell: a = 6.425 Å
Li ×4 at 0.5000 0.0000 0.0000; neighbours 8 Pt at 2.78 Å, 6 Lu at 3.21 Å
Lu ×4 at 0.0000 0.0000 0.0000; neighbours 8 Pt at 2.78 Å, 6 Li at 3.21 Å, 12 Lu at 4.54 Å
Pt ×8 at 0.7500 0.2500 0.7500; neighbours 4 Lu at 2.78 Å, 4 Li at 2.78 Å, 6 Pt at 3.21 Å
Volume 66.3 Å³ per formula unit, formation energy -3.38 eV per formula unit
Same arrangement of atoms: YbHoRh2, LuTaRu2, LuRh2Ga, PaTc2Si

Na2Sr2Al2PO4F9
Space group P2_1/c (No. 14), 80 atoms in the conventional cell
Cell: a = 5.215 Å, b = 10.445 Å, c = 18.293 Å, β = 105.55 °
Na ×4 at 0.4997 0.7780 0.4811; neighbours 5 F at 2.19–2.89 Å, 2 O at 2.35–2.42 Å
Na ×4 at 0.1686 0.2406 0.6345; neighbours 7 F at 2.31–2.82 Å, 1 O at 2.84 Å
Sr ×4 at 0.3221 0.0383 0.3315; neighbours 7 F at 2.45–2.69 Å, 2 O at 2.59–2.63 Å
Sr ×4 at 0.6388 0.9633 0.1421; neighbours 6 F at 2.51–2.59 Å, 3 O at 2.58–3.20 Å
Al ×4 at 0.7870 0.2529 0.7400; neighbours 5 F at 1.79–1.82 Å, 1 O at 1.84 Å
Al ×2 at 0.0000 0.0000 0.5000; neighbours 4 F at 1.79–1.82 Å, 2 O at 1.87 Å
Al ×2 at 0.0000 0.5000 0.5000; neighbours 4 F at 1.80–1.82 Å, 2 O at 1.87 Å
P ×4 at 0.1243 0.7506 0.5908; neighbours 4 O at 1.52–1.54 Å
O ×4 at 0.9499 0.1979 0.3384; neighbours 1 P at 1.54 Å, 1 Al at 1.84 Å, 1 Sr at 2.59 Å
O ×4 at 0.0291 0.3262 0.9785; neighbours 1 P at 1.53 Å, 1 Al at 1.87 Å, 2 Na at 2.42–2.84 Å
O ×4 at 0.4241 0.7574 0.6013; neighbours 1 P at 1.52 Å, 1 Na at 2.35 Å, 2 Sr at 2.58–2.63 Å
O ×4 at 0.0228 0.8883 0.0814; neighbours 1 P at 1.54 Å, 1 Al at 1.87 Å, 2 Sr at 2.66–3.20 Å
F ×4 at 0.6391 0.2873 0.1427; neighbours 1 Al at 1.79 Å, 3 Na at 2.19–2.82 Å, 1 Sr at 2.66 Å
F ×4 at 0.2430 0.4683 0.0899; neighbours 1 Al at 1.82 Å, 2 Na at 2.40–2.89 Å, 1 Sr at 2.45 Å
F ×4 at 0.9579 0.6350 0.7617; neighbours 1 Al at 1.82 Å, 1 Na at 2.43 Å, 2 Sr at 2.58–2.69 Å
F ×4 at 0.4750 0.6317 0.2678; neighbours 1 Al at 1.80 Å, 2 Sr at 2.53–2.58 Å, 1 Na at 2.58 Å
F ×4 at 0.0190 0.6247 0.2908; neighbours 1 Al at 1.81 Å, 1 Na at 2.35 Å, 2 Sr at 2.52–2.62 Å
F ×4 at 0.7350 0.5944 0.4381; neighbours 1 Al at 1.82 Å, 2 Na at 2.31–2.51 Å, 1 Sr at 2.51 Å
F ×4 at 0.4038 0.6249 0.7356; neighbours 1 Al at 1.79 Å, 2 Sr at 2.53–2.56 Å
F ×4 at 0.2537 0.9646 0.4536; neighbours 1 Al at 1.79 Å, 1 Na at 2.31 Å, 1 Sr at 2.48 Å
F ×4 at 0.7587 0.4116 0.5338; neighbours 1 Al at 1.80 Å, 1 Na at 2.37 Å, 1 Sr at 2.59 Å
Volume 240.0 Å³ per formula unit, formation energy -72.53 eV per formula unit

Li2CrFeO4
Space group P2/m (No. 10), 8 atoms in the conventional cell
Cell: a = 5.045 Å, b = 2.912 Å, c = 5.072 Å, β = 109.39 °
Li ×1 at 0.5000 0.5000 0.0000; neighbours 6 O at 2.13 Å
Li ×1 at 0.0000 0.0000 0.0000; neighbours 6 O at 2.11 Å
Cr ×1 at 0.0000 0.5000 0.5000; neighbours 6 O at 1.99 Å
Fe ×1 at 0.5000 0.0000 0.5000; neighbours 6 O at 2.01 Å
O ×2 at 0.2389 0.0000 0.7274; neighbours 2 Cr at 1.99 Å, 1 Fe at 2.02 Å, 3 Li at 2.11–2.13 Å
O ×2 at 0.2535 0.5000 0.2707; neighbours 1 Cr at 1.99 Å, 2 Fe at 2.01 Å, 3 Li at 2.12–2.14 Å
Volume 70.3 Å³ per formula unit, formation energy -17.47 eV per formula unit

LiAu2In
Space group Fm-3m (No. 225), 16 atoms in the conventional cell
Cell: a = 6.440 Å
Li ×4 at 0.0000 0.5000 0.0000; neighbours 8 Au at 2.79 Å, 6 In at 3.22 Å
In ×4 at 0.0000 0.5000 0.5000; neighbours 8 Au at 2.79 Å, 6 Li at 3.22 Å
Au ×8 at 0.7500 0.2500 0.7500; neighbours 4 Li at 2.79 Å, 4 In at 2.79 Å, 6 Au at 3.22 Å
Volume 66.8 Å³ per formula unit, formation energy -1.55 eV per formula unit
Same arrangement of atoms: Mg2IrNi, MgGdCd2, Hf2TcPd, MnCu2In

Pr2CuGa3
Space group P3m1 (No. 156), 6 atoms in the conventional cell
Cell: a = 4.410 Å, c = 7.568 Å
Pr ×1 at 0.0000 0.0000 0.7356; neighbours 3 Cu at 3.01 Å, 9 Ga at 3.06–3.43 Å, 8 Pr at 3.59–4.41 Å
Pr ×1 at 0.0000 0.0000 0.2618; neighbours 9 Ga at 3.04–3.42 Å, 3 Cu at 3.22 Å, 8 Pr at 3.59–4.41 Å
Ga ×1 at 0.3333 0.6667 0.4811; neighbours 3 Cu at 2.57 Å, 6 Pr at 3.04–3.19 Å
Ga ×1 at 0.3333 0.6667 0.0396; neighbours 3 Ga at 2.62 Å, 6 Pr at 3.05–3.43 Å
Ga ×1 at 0.6667 0.3333 0.9591; neighbours 3 Ga at 2.62 Å, 6 Pr at 3.06–3.42 Å
Cu ×1 at 0.6667 0.3333 0.5228; neighbours 3 Ga at 2.57 Å, 6 Pr at 3.01–3.22 Å
Volume 127.5 Å³ per formula unit, formation energy -4.01 eV per formula unit
Same arrangement of atoms: Ce2CuGa3